## Crystal structures (calculated, from a machine-learned potential, ±5 kJ/mol per atom)

Ce2RuSi2H
Space group I4mm (No. 107), 12 atoms in the conventional cell
Cell: a = 3.105 Å, c = 20.423 Å
Ce ×2 at 0.0000 0.0000 0.7177; neighbours 4 H at 2.39 Å, 4 Si at 3.09 Å, 1 Ru at 3.49 Å
Ce ×2 at 0.0000 0.0000 0.3775; neighbours 1 H at 2.31 Å, 4 Si at 3.04 Å, 1 Ru at 3.46 Å
Si ×2 at 0.5000 0.5000 0.4806; neighbours 4 Ru at 2.58 Å, 4 Ce at 3.04 Å
Si ×2 at 0.5000 0.5000 0.6113; neighbours 4 Ru at 2.56 Å, 4 Ce at 3.09 Å
H ×2 at 0.5000 0.5000 0.7641; neighbours 5 Ce at 2.31–2.39 Å
Ru ×2 at 0.0000 0.0000 0.5468; neighbours 8 Si at 2.56–2.58 Å, 4 Ru at 3.11 Å, 2 Ce at 3.46–3.49 Å
Volume 98.5 Å³ per formula unit, formation energy −233 kJ/mol

Zn2Ce2Sn2H3
Space group P6_3/mmc (No. 194), 18 atoms in the conventional cell
Cell: a = 4.364 Å, c = 18.205 Å
Ce ×2 at 0.0000 0.0000 0.0000; neighbours 6 H at 2.53 Å
Ce ×2 at 0.0000 0.0000 0.7500; neighbours 3 H at 2.52 Å
Zn ×4 at 0.6667 0.3333 0.8859; neighbours 1 H at 1.81 Å, 3 Sn at 2.55 Å
Sn ×4 at 0.6667 0.3333 0.3632; neighbours 3 Zn at 2.55 Å, 1 H at 2.76 Å
H ×4 at 0.6667 0.3333 0.9851; neighbours 1 Zn at 1.81 Å, 3 Ce at 2.53 Å, 1 Sn at 2.76 Å
H ×2 at 0.6667 0.3333 0.7500; neighbours 3 Ce at 2.52 Å
Volume 150.1 Å³ per formula unit, formation energy −445 kJ/mol

KLaCeHfO6
Space group P1 (No. 1), 10 atoms in the conventional cell
Cell: a = 5.882 Å, b = 5.893 Å, c = 5.906 Å, α = 119.51 °, β = 118.94 °, γ = 90.43 °
K ×1 at 0.7569 0.2522 0.5076; neighbours 12 O at 2.63–3.37 Å
La ×1 at 0.2730 0.7243 0.4997; neighbours 6 O at 2.41–2.57 Å
Ce ×1 at 0.0021 0.9964 0.0002; neighbours 6 O at 2.20–2.27 Å
Hf ×1 at 0.5033 0.4978 1.0000; neighbours 6 O at 2.06–2.12 Å
O ×1 at 0.2827 0.3139 0.5144; neighbours 1 Hf at 2.10 Å, 1 Ce at 2.23 Å, 1 La at 2.46 Å, 2 K at 2.83–3.09 Å
O ×1 at 0.6845 0.7162 0.4846; neighbours 1 Hf at 2.09 Å, 1 Ce at 2.23 Å, 1 La at 2.46 Å, 2 K at 2.83–3.11 Å
O ×1 at 0.2678 0.1415 0.8873; neighbours 1 Hf at 2.11 Å, 1 Ce at 2.27 Å, 1 La at 2.41 Å, 2 K at 3.07–3.09 Å
O ×1 at 0.6849 0.8076 0.0082; neighbours 1 Hf at 2.08 Å, 1 Ce at 2.20 Å, 1 La at 2.57 Å, 2 K at 2.63–3.37 Å
O ×1 at 0.8297 0.3496 0.0561; neighbours 1 Hf at 2.06 Å, 1 Ce at 2.27 Å, 1 La at 2.48 Å, 2 K at 2.80–3.20 Å
O ×1 at 0.2151 0.7004 0.0419; neighbours 1 Hf at 2.12 Å, 1 Ce at 2.20 Å, 1 La at 2.49 Å, 2 K at 2.77–3.29 Å
Volume 147.6 Å³ per formula unit, formation energy −3346 kJ/mol

KCeHf4O12
Space group Amm2 (No. 38), 36 atoms in the conventional cell
Cell: a = 7.931 Å, b = 8.126 Å, c = 8.056 Å
K ×2 at 0.5000 0.5000 0.5038; neighbours 12 O at 2.55–3.33 Å
Ce ×2 at 0.0000 0.5000 0.9962; neighbours 10 O at 2.31–3.15 Å
Hf ×8 at 0.7508 0.7407 0.7461; neighbours 6 O at 1.99–2.17 Å
O ×8 at 0.7976 0.2882 0.9978; neighbours 2 Hf at 2.07 Å, 1 Ce at 2.35 Å, 1 K at 3.33 Å
O ×4 at 0.8207 0.5000 0.7428; neighbours 2 Hf at 2.03 Å, 1 Ce at 2.49 Å, 1 K at 3.19 Å
O ×4 at 0.7288 0.5000 0.2820; neighbours 2 Hf at 2.13 Å, 1 K at 2.55 Å, 1 Ce at 3.15 Å
O ×4 at 0.0000 0.3513 0.2399; neighbours 2 Hf at 2.17 Å, 1 Ce at 2.31 Å
O ×4 at 0.5000 0.7348 0.7415; neighbours 2 Hf at 1.99 Å, 2 K at 2.70–3.02 Å
Volume 259.6 Å³ per formula unit, formation energy −5217 kJ/mol


## Crystal structures (±0.05 eV/atom)

### Mg14CeHf
Space group P-6m2 (No. 187), 16 atoms in the conventional cell
Cell: a = 6.535 Å, c = 10.201 Å
Ce ×1 at 0.0000 0.0000 0.0000; neighbours 12 Mg at 3.25–3.27 Å
Hf ×1 at 0.0000 0.0000 0.5000; neighbours 12 Mg at 3.10–3.27 Å
Mg ×3 at 0.0158 0.5079 0.0000; neighbours 10 Mg at 3.11–3.42 Å, 2 Ce at 3.27 Å
Mg ×3 at 0.9987 0.4993 0.5000; neighbours 10 Mg at 3.10–3.28 Å, 2 Hf at 3.27 Å
Mg ×6 at 0.1667 0.8333 0.2591; neighbours 1 Hf at 3.10 Å, 10 Mg at 3.10–3.27 Å, 1 Ce at 3.25 Å
Mg ×2 at 0.6667 0.3333 0.2410; neighbours 12 Mg at 3.15–3.27 Å
Volume 377.3 Å³ per formula unit, formation energy 0.064 eV/atom

### Mg6CeHf
Space group Cmmm (No. 65), 16 atoms in the conventional cell
Cell: a = 8.422 Å, b = 9.512 Å, c = 4.765 Å
Ce ×2 at 0.5000 0.0000 0.0000; neighbours 12 Mg at 3.18–3.43 Å, 2 Hf at 4.21 Å, 2 Ce at 4.76 Å
Hf ×2 at 0.0000 0.0000 0.0000; neighbours 12 Mg at 3.10–3.31 Å, 2 Ce at 4.21 Å
Mg ×4 at 0.2500 0.2500 0.0000; neighbours 2 Hf at 3.18 Å, 2 Ce at 3.18 Å, 8 Mg at 3.18–3.37 Å
Mg ×4 at 0.0000 0.2409 0.5000; neighbours 8 Mg at 3.03–3.32 Å, 2 Hf at 3.31 Å, 2 Ce at 3.43 Å
Mg ×4 at 0.2361 0.0000 0.5000; neighbours 8 Mg at 3.03–3.37 Å, 2 Hf at 3.10 Å, 2 Ce at 3.26 Å
Volume 190.8 Å³ per formula unit, formation energy 0.047 eV/atom

### Mg6CeHf
Space group P-6m2 (No. 187), 8 atoms in the conventional cell
Cell: a = 6.518 Å, c = 5.104 Å
Ce ×1 at 0.0000 0.0000 0.5000; neighbours 12 Mg at 3.21–3.26 Å, 6 Hf at 4.55 Å
Hf ×1 at 0.6667 0.3333 0.0000; neighbours 12 Mg at 3.14–3.26 Å, 6 Ce at 4.55 Å
Mg ×3 at 0.5044 0.0088 0.5000; neighbours 2 Hf at 3.14 Å, 8 Mg at 3.17–3.34 Å, 2 Ce at 3.26 Å
Mg ×3 at 0.1721 0.3443 0.0000; neighbours 8 Mg at 3.15–3.37 Å, 2 Ce at 3.21 Å, 2 Hf at 3.26 Å
Volume 187.8 Å³ per formula unit, formation energy 0.046 eV/atom

### Mg14CeHf
Space group Amm2 (No. 38), 32 atoms in the conventional cell
Cell: a = 10.389 Å, b = 6.258 Å, c = 11.497 Å
Ce ×2 at 0.5000 0.5000 0.6769; neighbours 2 Hf at 3.13 Å, 10 Mg at 3.24–3.30 Å
Hf ×2 at 0.5000 0.0000 0.6633; neighbours 2 Ce at 3.13 Å, 10 Mg at 3.13–3.37 Å
Mg ×2 at 0.0000 0.5000 0.6682; neighbours 12 Mg at 3.13–3.28 Å
Mg ×2 at 0.0000 0.0000 0.6690; neighbours 12 Mg at 3.13–3.29 Å
Mg ×4 at 0.5000 0.7488 0.4235; neighbours 8 Mg at 3.11–3.28 Å, 2 Hf at 3.17–3.37 Å, 2 Ce at 3.24–3.30 Å
Mg ×4 at 0.0000 0.7474 0.4185; neighbours 12 Mg at 3.10–3.29 Å
Mg ×8 at 0.2464 0.7526 0.5800; neighbours 10 Mg at 3.10–3.32 Å, 1 Hf at 3.20 Å, 1 Ce at 3.27 Å
Mg ×4 at 0.2406 0.0000 0.3342; neighbours 11 Mg at 3.11–3.32 Å, 1 Ce at 3.25 Å
Mg ×4 at 0.2578 0.5000 0.3258; neighbours 1 Hf at 3.13 Å, 11 Mg at 3.14–3.32 Å
Volume 373.7 Å³ per formula unit, formation energy 0.050 eV/atom

### Mg14CeHfO16
Space group Pmmm (No. 47), 32 atoms in the conventional cell
Cell: a = 4.369 Å, b = 8.689 Å, c = 8.749 Å
Ce ×1 at 0.5000 0.5000 0.0000; neighbours 6 O at 2.18–2.37 Å
Hf ×1 at 0.5000 0.5000 0.5000; neighbours 6 O at 2.10–2.30 Å
Mg ×1 at 0.5000 0.0000 0.0000; neighbours 6 O at 1.98–2.21 Å
Mg ×1 at 0.5000 0.0000 0.5000; neighbours 6 O at 2.05–2.18 Å
Mg ×2 at 0.0000 0.5000 0.2593; neighbours 6 O at 2.11–2.27 Å
Mg ×2 at 0.0000 0.0000 0.2526; neighbours 6 O at 2.15–2.21 Å
Mg ×2 at 0.0000 0.7676 0.0000; neighbours 6 O at 2.02–2.32 Å
Mg ×2 at 0.0000 0.7582 0.5000; neighbours 6 O at 2.10–2.24 Å
Mg ×4 at 0.5000 0.7629 0.2548; neighbours 6 O at 2.06–2.28 Å
O ×2 at 0.5000 0.7726 0.0000; neighbours 5 Mg at 1.98–2.23 Å, 1 Ce at 2.37 Å
O ×2 at 0.5000 0.7644 0.5000; neighbours 5 Mg at 2.05–2.19 Å, 1 Hf at 2.30 Å
O ×4 at 0.0000 0.7524 0.2494; neighbours 6 Mg at 2.15–2.19 Å
O ×1 at 0.0000 0.5000 0.0000; neighbours 2 Ce at 2.18 Å, 4 Mg at 2.27–2.32 Å
O ×1 at 0.0000 0.5000 0.5000; neighbours 4 Mg at 2.11–2.24 Å, 2 Hf at 2.18 Å
O ×1 at 0.0000 0.0000 0.0000; neighbours 6 Mg at 2.02–2.21 Å
O ×1 at 0.0000 0.0000 0.5000; neighbours 6 Mg at 2.10–2.18 Å
O ×2 at 0.5000 0.5000 0.2605; neighbours 1 Hf at 2.10 Å, 4 Mg at 2.18–2.28 Å, 1 Ce at 2.28 Å
O ×2 at 0.5000 0.0000 0.2526; neighbours 6 Mg at 2.06–2.21 Å
Volume 332.1 Å³ per formula unit, formation energy -2.807 eV/atom

### Mg14CeHfO16
Space group P4/mmm (No. 123), 32 atoms in the conventional cell
Cell: a = 8.710 Å, c = 4.356 Å
Ce ×1 at 0.0000 0.0000 0.0000; neighbours 6 O at 2.18–2.33 Å
Hf ×1 at 0.5000 0.5000 0.0000; neighbours 6 O at 2.18–2.30 Å
Mg ×2 at 0.0000 0.5000 0.0000; neighbours 6 O at 2.03–2.18 Å
Mg ×4 at 0.0000 0.2672 0.5000; neighbours 6 O at 2.03–2.33 Å
Mg ×4 at 0.5000 0.2467 0.5000; neighbours 6 O at 2.15–2.21 Å
Mg ×4 at 0.2582 0.2582 0.0000; neighbours 6 O at 2.11–2.25 Å
O ×4 at 0.2670 0.0000 0.0000; neighbours 5 Mg at 2.03–2.25 Å, 1 Ce at 2.33 Å
O ×4 at 0.2358 0.5000 0.0000; neighbours 5 Mg at 2.05–2.18 Å, 1 Hf at 2.30 Å
O ×4 at 0.2481 0.2481 0.5000; neighbours 6 Mg at 2.17–2.19 Å
O ×1 at 0.0000 0.0000 0.5000; neighbours 2 Ce at 2.18 Å, 4 Mg at 2.33 Å
O ×2 at 0.0000 0.5000 0.5000; neighbours 6 Mg at 2.03–2.18 Å
O ×1 at 0.5000 0.5000 0.5000; neighbours 2 Hf at 2.18 Å, 4 Mg at 2.21 Å
Volume 330.4 Å³ per formula unit, formation energy -2.811 eV/atom